Solid-state reactions, energies at 0 K (computed)

2 KF + MgSe → K2Se + MgF2
Formation energies (kJ/mol): KF -568; MgSe -294; K2Se -371; MgF2 -1127.
ΔE = 1×(-371) + 1×(-1127) − 2×(-568) − 1×(-294) = -68 ± 17 kJ/mol

3 CdS + La2Se3 → 3 CdSe + La2S3
Formation energies (kJ/mol): CdS -154.5; La2Se3 -1111.0; CdSe -145.3; La2S3 -1201.4.
ΔE = 3×(-145.3) + 1×(-1201.4) − 3×(-154.5) − 1×(-1111.0) ≈ -63 ± 30 kJ/mol

6 AgCl + Y2Te3 → 3 Ag2Te + 2 YCl3
Formation energies (kJ/mol): AgCl -127.5; Y2Te3 -811.8; Ag2Te -32.9; YCl3 -1017.9.
ΔE = 3×(-32.9) + 2×(-1017.9) − 6×(-127.5) − 1×(-811.8) ≈ -558 ± 50 kJ/mol


KNaMg2F6 polymorphs (±1.5 kcal/mol)

1) P4/mmm, 120.1 Å³ per formula unit, relative energy 0.0 kcal/mol
   K: 12 F at 2.77–2.81 Å
   Na: 12 F at 2.73–2.77 Å
   Mg: 6 F at 1.93–1.98 Å
   F: 2 Mg at 1.96 Å, 2 Na at 2.73 Å, 2 K at 2.81 Å
   F: 2 Mg at 1.93 Å, 4 Na at 2.77 Å
   F: 2 Mg at 1.98 Å, 4 K at 2.77 Å
2) Fm-3m, 120.3 Å³ per formula unit, relative energy 0.7 kcal/mol
   K: 12 F at 2.77 Å
   Na: 12 F at 2.77 Å
   Mg: 6 F at 1.96 Å
   F: 2 Mg at 1.96 Å, 2 Na at 2.77 Å, 2 K at 2.77 Å


Solid-state reactions, energies at 0 K

3 KF + NdBr3 = 3 KBr + NdF3   -3.26 ± 0.07 eV
4 GaF3 + 3 HfI4 = 4 GaI3 + 3 HfF4   -7.19 ± 0.2 eV
Ga2O3 + Nd2Se3 = Ga2Se3 + Nd2O3   -0.02 ± 0.3 eV
2 Na3N + Gd2S3 = 3 Na2S + 2 GdN   -8.21 ± 0.4 eV
BeF2 + BaTe = BeTe + BaF2   1.23 ± 0.15 eV
Na2Se + BeBr2 = 2 NaBr + BeSe   -1.99 ± 0.18 eV
3 CaI2 + Sc2O3 = 3 CaO + 2 ScI3   6.49 ± 0.2 eV
3 CdSe + 2 GaCl3 = 3 CdCl2 + Ga2Se3   -0.63 ± 0.4 eV


Isostructural K2MF4, M = Mn, Co, Ni, Cu and Zn, I4/mmm (No. 139) (±3 kJ/mol per atom)

| compound | a (Å) | c (Å) | volume per formula unit (Å³) | M–F distance (Å) | energy of formation (kJ/mol) |
| --- | --- | --- | --- | --- | --- |
| K2MnF4 | 4.142 | 13.163 | 112.9 | 2.07 | -2043 |
| K2CoF4 | 4.041 | 12.995 | 106.1 | 2.02 | -1865 |
| K2NiF4 | 3.983 | 12.971 | 102.9 | 1.99 | -1858 |
| K2CuF4 | 4.110 | 12.535 | 105.9 | 1.91 | -1728 |
| K2ZnF4 | 4.023 | 12.989 | 105.1 | 2.01 | -1964 |


Isostructural K3GF6, G = Pr, Sm, Dy, Ho, Yb and Lu, Fm-3m (No. 225)

K3PrF6: a 9.447 Å; volume per formula unit 210.8 Å³; G–F distance 2.25 Å; formation energy −3268 kJ/mol. K3SmF6: a 9.363 Å; volume per formula unit 205.2 Å³; G–F distance 2.21 Å; formation energy −3296 kJ/mol. K3DyF6: a 9.256 Å; volume per formula unit 198.2 Å³; G–F distance 2.16 Å; formation energy −3345 kJ/mol. K3HoF6: a 9.230 Å; volume per formula unit 196.6 Å³; G–F distance 2.15 Å; formation energy −3357 kJ/mol. K3YbF6: a 9.161 Å; volume per formula unit 192.2 Å³; G–F distance 2.11 Å; formation energy −3311 kJ/mol. K3LuF6: a 9.144 Å; volume per formula unit 191.1 Å³; G–F distance 2.11 Å; formation energy −3373 kJ/mol.


Solid-state reactions, energies at 0 K

4 KF + HfTe2 = 2 K2Te + HfF4   -16 ± 8 kcal/mol
3 MgBr2 + 2 LaN = Mg3N2 + 2 LaBr3   -30 ± 10 kcal/mol
AlBr3 + LuN = AlN + LuBr3   -48 ± 5 kcal/mol
GaCl3 + ScBr3 = GaBr3 + ScCl3   -22 ± 1.3 kcal/mol
2 Cs2Te + ZrS2 = 2 Cs2S + ZrTe2   46 ± 6 kcal/mol
6 AgF + Lu2Te3 = 3 Ag2Te + 2 LuF3   -354 ± 12 kcal/mol
Nd2Se3 + 2 GdCl3 = 2 NdCl3 + Gd2Se3   -6 ± 9 kcal/mol
Al2Se3 + 2 LuN = 2 AlN + Lu2Se3   -88 ± 7 kcal/mol
6 K2Se + Zr3N4 = 4 K3N + 3 ZrSe2   665 ± 20 kcal/mol
2 NaF + K2Te = Na2Te + 2 KF   9 ± 5 kcal/mol


Isostructural KA3F10, A = Tb, Ho, Yb and Lu, Fm-3m (No. 225)

| compound | a (Å) | volume per formula unit (Å³) | A–F distance (Å) | formation energy (kJ/mol) |
| --- | --- | --- | --- | --- |
| KTb3F10 | 11.615 | 195.9 | 2.22 | -5693 |
| KHo3F10 | 11.515 | 190.8 | 2.20 | -5727 |
| KYb3F10 | 11.351 | 182.8 | 2.16 | -5545 |
| KLu3F10 | 11.292 | 180.0 | 2.15 | -5734 |


Mixtures of solids and their lowest-energy products at 0 K

KF + Cd: no products of lower energy found

ThBr4 + 2 Sc → Th + 2 ScBr2
Formation energies (kcal/mol): ThBr4 -226; Sc 0; Th 0; ScBr2 -115.
ΔE = 1×(0) + 2×(-115) − 1×(-226) − 2×(0) = -4 ± 3 kcal/mol

3 ReS2 + 4 Ti → 3 Re + 2 Ti2S3
Formation energies (kcal/mol): ReS2 -42.4; Ti 0.0; Re 0.0; Ti2S3 -182.2.
ΔE = 3×(0.0) + 2×(-182.2) − 3×(-42.4) − 4×(0.0) ≈ -237 ± 10 kcal/mol


Average Na voltages between lowest structures, 0 K (±0.14 V)

| composition without Na | step | Na per unit of it | voltage against Na metal (V) |
| --- | --- | --- | --- |
| KRuF6 | KRuF6 to KNa2RuF6 | 0 to 2 | 4.12 |
| K2CoF6 | K2CoF6 to K2NaCoF6 | 0 to 1 | 5.90 |
| K2CrF6 | K2CrF6 to K2NaCrF6 | 0 to 1 | 5.38 |
| K2MnF6 | K2MnF6 to K2NaMnF6 | 0 to 1 | 4.40 |


Relaxed crystal structures (±3 kJ/mol per atom)

KTl2ScF6
Space group Fm-3m (No. 225), 40 atoms in the conventional cell
Cell: a = 8.966 Å
K ×4 at 0.0000 0.0000 0.0000; neighbours 6 F at 2.48 Å
Sc ×4 at 0.0000 0.0000 0.5000; neighbours 6 F at 2.00 Å
Tl ×8 at 0.7500 0.2500 0.2500
F ×24 at 0.7234 0.0000 0.0000; neighbours 1 Sc at 2.00 Å, 1 K at 2.48 Å
Volume 180.2 Å³ per formula unit, formation energy -2913 kJ/mol
Same arrangement of atoms: Na2AgInF6

---

K2SiF6
Space group Fm-3m (No. 225), 36 atoms in the conventional cell
Cell: a = 7.978 Å
K ×8 at 0.7500 0.7500 0.7500; neighbours 12 F at 2.84 Å
Si ×4 at 0.0000 0.0000 0.5000; neighbours 6 F at 1.68 Å
F ×24 at 0.0000 0.0000 0.2888; neighbours 1 Si at 1.68 Å, 4 K at 2.84 Å
Volume 126.9 Å³ per formula unit, formation energy -2990 kJ/mol
Same arrangement of atoms: Eu2FeH6, Eu2IrH6, Cs2GeCl6, Cs2MnF6

---

KSn2F5
Space group P1 (No. 1), 8 atoms in the conventional cell
Cell: a = 4.157 Å, b = 4.762 Å, c = 8.362 Å, α = 77.49 °, β = 89.68 °, γ = 66.85 °
K ×1 at 0.0454 0.0072 0.0165; neighbours 8 F at 2.59–3.23 Å
Sn ×1 at 0.6766 0.7252 0.6769; neighbours 4 F at 1.99–2.17 Å
Sn ×1 at 0.4200 0.2805 0.3808; neighbours 3 F at 2.01–2.20 Å
F ×1 at 0.5148 0.0710 0.1904; neighbours 1 Sn at 2.01 Å, 2 K at 2.59 Å
F ×1 at 0.6848 0.6973 0.9177; neighbours 1 Sn at 1.99 Å, 3 K at 2.71–2.95 Å
F ×1 at 0.8826 0.2621 0.7035; neighbours 1 Sn at 1.99 Å, 1 K at 2.60 Å
F ×1 at 0.2202 0.6197 0.7316; neighbours 2 Sn at 2.14–2.17 Å, 1 K at 3.23 Å
F ×1 at 0.9915 0.1190 0.3760; neighbours 2 Sn at 2.19 Å, 1 K at 3.16 Å
Volume 148.0 Å³ per formula unit, formation energy -1913 kJ/mol

---

K2SnF6
Space group Fm-3m (No. 225), 36 atoms in the conventional cell
Cell: a = 8.365 Å
K ×8 at 0.7500 0.7500 0.7500; neighbours 12 F at 2.96 Å
Sn ×4 at 0.5000 0.0000 0.0000; neighbours 6 F at 1.95 Å
F ×24 at 0.2331 0.5000 0.0000; neighbours 1 Sn at 1.95 Å, 4 K at 2.96 Å
Volume 146.3 Å³ per formula unit, formation energy -2538 kJ/mol
Same arrangement of atoms: Cs2IrCl6, Rb2TiCl6, Eu2RuH6, K2WCl6

---

K3TaF8
Space group P6_3mc (No. 186), 24 atoms in the conventional cell
Cell: a = 8.174 Å, c = 6.203 Å
K ×6 at 0.3085 0.1542 0.7452; neighbours 10 F at 2.62–3.23 Å
Ta ×2 at 0.6667 0.3333 0.2394; neighbours 7 F at 1.94–1.96 Å
F ×2 at 0.0000 0.0000 0.5037; neighbours 6 K at 2.65–2.71 Å
F ×6 at 0.5618 0.1235 0.0327; neighbours 1 Ta at 1.96 Å, 4 K at 2.84–3.23 Å
F ×2 at 0.6667 0.3333 0.5548; neighbours 1 Ta at 1.96 Å, 3 K at 2.80 Å
F ×6 at 0.7993 0.5986 0.3179; neighbours 1 Ta at 1.94 Å, 3 K at 2.62–2.73 Å
Volume 179.4 Å³ per formula unit, formation energy -3850 kJ/mol

---

K3Ta4F15
Space group P1 (No. 1), 88 atoms in the conventional cell
Cell: a = 4.067 Å, b = 17.590 Å, c = 19.651 Å, α = 90.30 °, β = 90.87 °, γ = 92.74 °
K: neighbours 6 to 11 F at 2.49–3.40 Å
Ta: neighbours 6 F at 1.92–2.76 Å, 0 to 2 Ta at 2.61–2.71 Å
F: neighbours 1 to 2 Ta at 1.92–2.76 Å, 0 to 3 K at 2.49–3.40 Å
Volume 351.0 Å³ per formula unit, formation energy -6086 kJ/mol

---

KTb3F10
Space group Fm-3m (No. 225), 112 atoms in the conventional cell
Cell: a = 11.615 Å
K ×8 at 0.2500 0.7500 0.2500; neighbours 16 F at 2.77–3.21 Å
Tb ×24 at 0.0000 0.0000 0.2601; neighbours 8 F at 2.22–2.37 Å
F ×32 at 0.8877 0.3877 0.8877; neighbours 3 Tb at 2.37 Å, 1 K at 2.77 Å
F ×48 at 0.8337 0.0000 0.8337; neighbours 2 Tb at 2.22 Å, 2 K at 3.21 Å
Volume 195.9 Å³ per formula unit, formation energy -5693 kJ/mol
Same arrangement of atoms: KYb3F10, RbEu3F10, KHo3F10, KLu3F10

---

KTb3F12
Space group I4/m (No. 87), 32 atoms in the conventional cell
Cell: a = 7.638 Å, c = 7.518 Å
K ×2 at 0.0000 0.0000 0.0000; neighbours 12 F at 2.65–3.04 Å
Tb ×4 at 0.5000 0.0000 0.2500; neighbours 8 F at 2.12–2.23 Å
Tb ×2 at 0.0000 0.0000 0.5000; neighbours 8 F at 2.27 Å
F ×16 at 0.7356 0.5479 0.1782; neighbours 2 Tb at 2.12–2.27 Å, 1 K at 3.04 Å
F ×8 at 0.3452 0.0292 0.0000; neighbours 2 Tb at 2.23 Å, 1 K at 2.65 Å
Volume 219.3 Å³ per formula unit, formation energy -5944 kJ/mol